## Crystal structure (computed, ±0.7 kcal/mol per atom)

MgCuRu2P4O14
Space group P1 (No. 1), 22 atoms in the conventional cell
Cell: a = 4.856 Å, b = 6.835 Å, c = 8.273 Å, α = 86.28 °, β = 89.79 °, γ = 69.32 °
Mg ×1 at 0.6543 0.0771 0.4005; neighbours 5 O at 2.05–2.36 Å
Cu ×1 at 0.2481 0.9055 0.6432; neighbours 3 O at 1.91–2.19 Å
P ×1 at 0.5898 0.7765 0.1955; neighbours 4 O at 1.50–1.58 Å
P ×1 at 0.3815 0.2405 0.7903; neighbours 4 O at 1.50–1.57 Å
P ×1 at 0.9076 0.6633 0.7216; neighbours 4 O at 1.49–1.58 Å
P ×1 at 0.0378 0.3412 0.2595; neighbours 4 O at 1.48–1.57 Å
Ru ×1 at 0.4727 0.5077 0.4893; neighbours 6 O at 2.08–2.17 Å
Ru ×1 at 0.9805 0.0051 0.9926; neighbours 6 O at 1.99–2.07 Å
O ×1 at 0.8416 0.8300 0.8393; neighbours 1 P at 1.49 Å, 1 Ru at 2.07 Å
O ×1 at 0.1067 0.1847 0.1353; neighbours 1 P at 1.48 Å, 1 Ru at 2.00 Å
O ×1 at 0.4864 0.7961 0.3707; neighbours 1 P at 1.53 Å, 1 Ru at 2.17 Å, 1 Mg at 2.36 Å
O ×1 at 0.4894 0.2239 0.6153; neighbours 1 P at 1.54 Å, 1 Mg at 2.11 Å, 1 Ru at 2.12 Å
O ×1 at 0.8466 0.5607 0.1767; neighbours 2 P at 1.57 Å
O ×1 at 0.1445 0.4634 0.8094; neighbours 2 P at 1.57 Å
O ×1 at 0.7454 0.9398 0.1803; neighbours 1 P at 1.55 Å, 1 Ru at 2.04 Å, 1 Mg at 2.08 Å
O ×1 at 0.2129 0.0884 0.8129; neighbours 1 P at 1.54 Å, 1 Cu at 1.91 Å, 1 Ru at 2.03 Å
O ×1 at 0.6347 0.6182 0.6821; neighbours 1 P at 1.50 Å, 1 Ru at 2.08 Å, 1 Cu at 2.19 Å
O ×1 at 0.3282 0.3528 0.3151; neighbours 1 P at 1.52 Å, 1 Mg at 2.07 Å, 1 Ru at 2.10 Å
O ×1 at 0.3652 0.7815 0.0702; neighbours 1 P at 1.50 Å, 1 Ru at 2.03 Å
O ×1 at 0.6081 0.2303 0.9165; neighbours 1 P at 1.50 Å, 1 Ru at 1.99 Å
O ×1 at 0.8669 0.2879 0.4021; neighbours 1 P at 1.54 Å, 1 Mg at 2.05 Å, 1 Ru at 2.13 Å
O ×1 at 0.0511 0.7178 0.5644; neighbours 1 P at 1.56 Å, 1 Cu at 1.99 Å, 1 Ru at 2.16 Å
Volume 256.3 Å³ per formula unit, formation energy -1011 kcal/mol